# Crystal structures (computed, machine-learned potential, ±1.2 kcal/mol per atom)

CsBa2Cr2F11
Space group I4/mmm (No. 139), 32 atoms in the conventional cell
Cell: a = 5.973 Å, c = 15.118 Å
Cs ×2 at 0.0000 0.0000 0.0000
Ba ×4 at 0.0000 0.5000 0.7500
Cr ×4 at 0.5000 0.5000 0.8740
F ×2 at 0.5000 0.5000 0.0000
F ×16 at 0.2756 0.2756 0.8658
F ×4 at 0.0000 0.0000 0.7511
Volume 269.7 Å³ per formula unit, formation energy -1298 kcal/mol

CsMg14Ni
Space group P1 (No. 1), 16 atoms in the conventional cell
Cell: a = 5.985 Å, b = 6.665 Å, c = 10.762 Å, α = 81.54 °, β = 89.97 °, γ = 73.59 °
Cs ×1 at 0.3902 0.6968 0.8556
Mg ×1 at 0.6288 0.0175 0.3162
Mg ×1 at 0.0764 0.6247 0.3935
Mg ×1 at 0.7088 0.1117 0.8527
Mg ×1 at 0.6325 0.4893 0.3376
Mg ×1 at 0.1670 0.2480 0.8943
Mg ×1 at 0.0839 0.1370 0.3957
Mg ×1 at 0.8810 0.8819 0.6083
Mg ×1 at 0.8192 0.7575 0.1031
Mg ×1 at 0.4249 0.2526 0.5819
Mg ×1 at 0.2605 0.3969 0.1629
Mg ×1 at 0.8910 0.3760 0.6297
Mg ×1 at 0.8155 0.2713 0.1039
Mg ×1 at 0.4463 0.7588 0.5309
Mg ×1 at 0.2699 0.8784 0.1741
Ni ×1 at 0.5038 0.1017 0.0596
Volume 407.0 Å³ per formula unit, formation energy 32 kcal/mol

BaH10B2O9
Space group P2_1/c (No. 14), 88 atoms in the conventional cell
Cell: a = 6.599 Å, b = 8.034 Å, c = 17.677 Å, β = 102.11 °
Ba ×4 at 0.3952 0.7022 0.2425
B ×4 at 0.8023 0.2933 0.5614
B ×4 at 0.0928 0.1576 0.7705
H ×4 at 0.4337 0.0036 0.1159
H ×4 at 0.8326 0.4529 0.9167
H ×4 at 0.0673 0.2260 0.0242
H ×4 at 0.8455 0.5237 0.8908
H ×4 at 0.7987 0.9634 0.8846
H ×4 at 0.9338 0.9938 0.6981
H ×4 at 0.1367 0.2814 0.8722
H ×4 at 0.6000 0.7036 0.0133
H ×4 at 0.5857 0.4186 0.0983
H ×4 at 0.2507 0.4429 0.9736
O ×4 at 0.4612 0.5358 0.8550
O ×4 at 0.2806 0.1133 0.7657
O ×4 at 0.2526 0.3215 0.9707
O ×4 at 0.9097 0.0981 0.7225
O ×4 at 0.6715 0.4899 0.3538
O ×4 at 0.6867 0.3368 0.0296
O ×4 at 0.9988 0.3404 0.5573
O ×4 at 0.0382 0.2748 0.8225
O ×4 at 0.3126 0.6175 0.3959
Volume 229.1 Å³ per formula unit, formation energy -715 kcal/mol

NiAs2
Space group Pbca (No. 61), 24 atoms in the conventional cell
Cell: a = 5.751 Å, b = 5.800 Å, c = 11.413 Å
Ni ×8 at 0.4967 0.6762 0.8715
As ×8 at 0.6203 0.5565 0.6815
As ×8 at 0.8655 0.8087 0.9320
Volume 47.6 Å³ per formula unit, formation energy -21 kcal/mol

LiZn2B5H20
Space group P-1 (No. 2), 112 atoms in the conventional cell
Cell: a = 8.545 Å, b = 9.733 Å, c = 15.140 Å, α = 89.77 °, β = 89.97 °, γ = 64.01 °
Li ×2 at 0.3393 0.3231 0.0635; neighbours 8 H at 2.01–2.09 Å, 4 B at 2.38–2.41 Å
Li ×2 at 0.1606 0.6776 0.5632; neighbours 8 H at 2.00–2.08 Å, 4 B at 2.38–2.41 Å
Zn ×2 at 0.8559 0.2885 0.7360; neighbours 6 H at 1.82–1.92 Å, 3 B at 2.16–2.25 Å
Zn ×2 at 0.6432 0.7127 0.2356; neighbours 6 H at 1.82–1.92 Å, 3 B at 2.16–2.25 Å
Zn ×2 at 0.0819 0.8352 0.8785; neighbours 6 H at 1.81–1.94 Å, 3 B at 2.17–2.26 Å
Zn ×2 at 0.4183 0.1636 0.3781; neighbours 6 H at 1.81–1.94 Å, 3 B at 2.17–2.26 Å
B ×2 at 0.2378 0.5214 0.1723; neighbours 4 H at 1.20–1.25 Å, 1 Zn at 2.17 Å, 1 Li at 2.40 Å
B ×2 at 0.2589 0.4778 0.6722; neighbours 4 H at 1.20–1.25 Å, 1 Zn at 2.17 Å, 1 Li at 2.40 Å
B ×2 at 0.1488 0.7055 0.4068; neighbours 4 H at 1.20–1.25 Å, 1 Zn at 2.16 Å, 1 Li at 2.38 Å
B ×2 at 0.3564 0.2937 0.9073; neighbours 4 H at 1.20–1.25 Å, 1 Zn at 2.16 Å, 1 Li at 2.38 Å
B ×2 at 0.9695 0.0599 0.8044; neighbours 4 H at 1.22 Å, 2 Zn at 2.25 Å
B ×2 at 0.5291 0.9405 0.3035; neighbours 4 H at 1.22 Å, 2 Zn at 2.25 Å
B ×2 at 0.8877 0.7560 0.9109; neighbours 4 H at 1.20–1.26 Å, 1 Zn at 2.17 Å, 1 Li at 2.41 Å
B ×2 at 0.6437 0.2458 0.0916; neighbours 4 H at 1.20–1.25 Å, 1 Zn at 2.17 Å, 1 Li at 2.41 Å
B ×2 at 0.1451 0.2427 0.4107; neighbours 4 H at 1.20–1.26 Å, 1 Zn at 2.17 Å, 1 Li at 2.41 Å
B ×2 at 0.3875 0.7562 0.5906; neighbours 4 H at 1.20–1.26 Å, 1 Zn at 2.17 Å, 1 Li at 2.41 Å
H ×2 at 0.3027 0.3900 0.1956; neighbours 1 B at 1.20 Å, 1 Li at 2.09 Å
H ×2 at 0.1924 0.6091 0.6951; neighbours 1 B at 1.20 Å, 1 Li at 2.08 Å
H ×2 at 0.2243 0.5478 0.0942; neighbours 1 B at 1.20 Å, 1 Li at 2.02 Å
H ×2 at 0.2711 0.4520 0.5942; neighbours 1 B at 1.20 Å, 1 Li at 2.03 Å
H ×2 at 0.0866 0.5791 0.2029; neighbours 1 B at 1.25 Å, 1 Zn at 1.82 Å
H ×2 at 0.6671 0.4222 0.7974; neighbours 1 B at 1.25 Å, 1 Zn at 1.82 Å
H ×2 at 0.1661 0.4195 0.7032; neighbours 1 B at 1.25 Å, 1 Zn at 1.82 Å
H ×2 at 0.5891 0.5780 0.2975; neighbours 1 B at 1.25 Å, 1 Zn at 1.83 Å
H ×2 at 0.0222 0.7117 0.3624; neighbours 1 B at 1.25 Å, 1 Zn at 1.82 Å
H ×2 at 0.2359 0.2871 0.8632; neighbours 1 B at 1.25 Å, 1 Zn at 1.82 Å
H ×2 at 0.2690 0.7105 0.3616; neighbours 1 B at 1.25 Å, 1 Zn at 1.82 Å
H ×2 at 0.4820 0.2873 0.8618; neighbours 1 B at 1.25 Å, 1 Zn at 1.82 Å
H ×2 at 0.0936 0.8180 0.4521; neighbours 1 B at 1.20 Å, 1 Li at 2.08 Å
H ×2 at 0.7895 0.4177 0.5568; neighbours 1 B at 1.21 Å, 1 Li at 2.00 Å
H ×2 at 0.4130 0.1819 0.9536; neighbours 1 B at 1.20 Å, 1 Li at 2.08 Å
H ×2 at 0.7061 0.5828 0.0576; neighbours 1 B at 1.21 Å, 1 Li at 2.01 Å
H ×2 at 0.0286 0.9381 0.7651; neighbours 1 B at 1.22 Å, 1 Zn at 1.94 Å
H ×2 at 0.4655 0.0628 0.2642; neighbours 1 B at 1.22 Å, 1 Zn at 1.94 Å
H ×2 at 0.9732 0.0563 0.8852; neighbours 1 B at 1.22 Å, 1 Zn at 1.94 Å
H ×2 at 0.5304 0.9428 0.3843; neighbours 1 B at 1.22 Å, 1 Zn at 1.93 Å
H ×2 at 0.8151 0.1239 0.7843; neighbours 1 B at 1.22 Å, 1 Zn at 1.92 Å
H ×2 at 0.9394 0.8780 0.2175; neighbours 1 B at 1.22 Å, 1 Zn at 1.92 Å
H ×2 at 0.4388 0.8763 0.2837; neighbours 1 B at 1.22 Å, 1 Zn at 1.92 Å
H ×2 at 0.3178 0.1207 0.7190; neighbours 1 B at 1.22 Å, 1 Zn at 1.92 Å
H ×2 at 0.9256 0.8369 0.9624; neighbours 1 B at 1.25 Å, 1 Zn at 1.84 Å
H ×2 at 0.7611 0.1669 0.0387; neighbours 1 B at 1.25 Å, 1 Zn at 1.83 Å
H ×2 at 0.2643 0.1604 0.4619; neighbours 1 B at 1.25 Å, 1 Zn at 1.84 Å
H ×2 at 0.4250 0.8369 0.5383; neighbours 1 B at 1.25 Å, 1 Zn at 1.84 Å
H ×2 at 0.7397 0.8325 0.8872; neighbours 1 B at 1.21 Å, 1 Li at 2.05 Å
H ×2 at 0.5729 0.1684 0.1146; neighbours 1 B at 1.21 Å, 1 Li at 2.05 Å
H ×2 at 0.0728 0.1671 0.3868; neighbours 1 B at 1.21 Å, 1 Li at 2.05 Å
H ×2 at 0.2394 0.8325 0.6138; neighbours 1 B at 1.21 Å, 1 Li at 2.05 Å
H ×2 at 0.9788 0.7176 0.8421; neighbours 1 B at 1.26 Å, 1 Zn at 1.81 Å
H ×2 at 0.6984 0.2817 0.1605; neighbours 1 B at 1.25 Å, 1 Zn at 1.82 Å
H ×2 at 0.1975 0.2824 0.3420; neighbours 1 B at 1.26 Å, 1 Zn at 1.81 Å
H ×2 at 0.4784 0.7189 0.6596; neighbours 1 B at 1.26 Å, 1 Zn at 1.81 Å
H ×2 at 0.9191 0.6391 0.9498; neighbours 1 B at 1.20 Å, 1 Li at 2.08 Å
H ×2 at 0.5575 0.3641 0.0541; neighbours 1 B at 1.20 Å, 1 Li at 2.08 Å
H ×2 at 0.0607 0.3589 0.4499; neighbours 1 B at 1.20 Å, 1 Li at 2.08 Å
H ×2 at 0.4196 0.6388 0.5526; neighbours 1 B at 1.20 Å, 1 Li at 2.08 Å
Volume 282.9 Å³ per formula unit, formation energy -80 kcal/mol

Mg11Fe30O56
Space group P1 (No. 1), 97 atoms in the conventional cell
Cell: a = 5.896 Å, b = 5.896 Å, c = 33.902 Å, α = 90.08 °, β = 94.91 °, γ = 119.95 °
Mg: neighbours 6 O at 1.98–2.10 Å
Fe: neighbours 4 to 6 O at 1.85–2.12 Å
O: neighbours 2 to 4 Fe at 1.85–2.12 Å, 0 to 2 Mg at 1.98–2.10 Å
Volume 1016.1 Å³ per formula unit, formation energy -4527 kcal/mol

Dy2Mo8O33
Space group P2_1/c (No. 14), 86 atoms in the conventional cell
Cell: a = 9.136 Å, b = 10.715 Å, c = 15.766 Å, β = 122.43 °
Dy ×4 at 0.6705 0.1909 0.6971; neighbours 7 O at 2.19–3.04 Å
Mo ×4 at 0.9764 0.2437 0.6041; neighbours 6 O at 1.68–2.37 Å
Mo ×4 at 0.0917 0.4358 0.4344; neighbours 6 O at 1.68–2.49 Å
Mo ×4 at 0.4179 0.6411 0.5329; neighbours 6 O at 1.67–2.37 Å
Mo ×4 at 0.6870 0.5810 0.3179; neighbours 6 O at 1.76–2.32 Å
O ×4 at 0.1560 0.5687 0.3900; neighbours 3 Mo at 1.82–2.37 Å
O ×4 at 0.8986 0.1872 0.6783; neighbours 1 Mo at 1.77 Å, 1 Dy at 2.26 Å
O ×4 at 0.5720 0.6685 0.6531; neighbours 1 Mo at 1.67 Å
O ×4 at 0.1844 0.3320 0.7185; neighbours 2 Mo at 1.82–2.02 Å
O ×4 at 0.5491 0.2499 0.5403; neighbours 1 Mo at 1.78 Å, 1 Dy at 2.19 Å
O ×4 at 0.9233 0.8774 0.4115; neighbours 1 Mo at 1.68 Å
O ×4 at 0.9359 0.6140 0.4532; neighbours 4 Mo at 1.99–2.49 Å
O ×4 at 0.8145 0.6899 0.5799; neighbours 1 Mo at 1.68 Å
O ×4 at 0.5540 0.4848 0.2140; neighbours 1 Mo at 1.76 Å, 1 Dy at 2.25 Å
O ×4 at 0.2994 0.5044 0.5704; neighbours 3 Mo at 1.93–2.09 Å
O ×4 at 0.2299 0.7458 0.5204; neighbours 2 Mo at 1.86–1.97 Å
O ×2 at 0.5000 0.5000 0.5000; neighbours 2 Mo at 1.88 Å
O ×4 at 0.1362 0.5869 0.6619; neighbours 2 Mo at 1.82–2.32 Å, 1 Dy at 2.26 Å
O ×4 at 0.4593 0.3047 0.6922; neighbours 1 Mo at 1.76 Å, 1 Dy at 2.25 Å
O ×4 at 0.8626 0.3831 0.7789; neighbours 1 Dy at 2.56 Å
O ×4 at 0.3135 0.0339 0.4148; neighbours 1 O at 1.21 Å, 1 Dy at 3.04 Å
O ×4 at 0.7224 0.9631 0.5219; neighbours 1 O at 1.21 Å
Volume 651.3 Å³ per formula unit, formation energy -1757 kcal/mol

Er2Ir3Ga9
Space group Cmcm (No. 63), 56 atoms in the conventional cell
Cell: a = 12.906 Å, b = 7.483 Å, c = 9.377 Å
Er ×8 at 0.6643 0.6662 0.2500; neighbours 11 Ga at 2.96–3.09 Å, 6 Ir at 3.40–3.43 Å, 3 Er at 4.24–4.35 Å
Ga ×4 at 0.5000 0.3727 0.2500; neighbours 2 Ir at 2.53 Å, 6 Ga at 2.71 Å, 2 Er at 3.05 Å
Ga ×16 at 0.8325 0.8328 0.4208; neighbours 3 Ir at 2.54–2.61 Å, 5 Ga at 2.71–2.91 Å, 3 Er at 2.96–3.09 Å
Ga ×8 at 0.5000 0.1678 0.9345; neighbours 3 Ir at 2.56–2.62 Å, 5 Ga at 2.76–2.84 Å, 2 Er at 3.01 Å
Ga ×8 at 0.3956 0.0570 0.2500; neighbours 2 Ir at 2.54 Å, 6 Ga at 2.69–2.76 Å, 2 Er at 3.03–3.09 Å
Ir ×8 at 0.6715 0.0000 0.5000; neighbours 8 Ga at 2.54–2.62 Å, 4 Er at 3.40–3.43 Å
Ir ×4 at 0.5000 0.5000 0.5000; neighbours 8 Ga at 2.53–2.61 Å, 4 Er at 3.40 Å
Volume 226.4 Å³ per formula unit, formation energy -245 kcal/mol

Li2B4O7
Space group I4_1cd (No. 110), 104 atoms in the conventional cell
Cell: a = 9.404 Å, c = 10.381 Å
Li ×16 at 0.1559 0.1718 0.8432; neighbours 4 O at 1.95–2.07 Å
B ×16 at 0.9137 0.6681 0.4520; neighbours 3 O at 1.35–1.37 Å
B ×16 at 0.9471 0.8873 0.5835; neighbours 4 O at 1.44–1.50 Å
O ×16 at 0.8621 0.7810 0.5177; neighbours 2 B at 1.35–1.45 Å, 1 Li at 2.04 Å
O ×16 at 0.3215 0.0677 0.9065; neighbours 2 B at 1.37–1.50 Å, 1 Li at 1.95 Å
O ×16 at 0.0574 0.6567 0.4317; neighbours 2 B at 1.37–1.50 Å, 2 Li at 1.99–2.07 Å
O ×8 at 0.5000 0.5000 0.0030; neighbours 2 B at 1.44 Å
Volume 114.8 Å³ per formula unit, formation energy -816 kcal/mol

Li2CuTiO4
Space group C2 (No. 5), 16 atoms in the conventional cell
Cell: a = 5.562 Å, b = 5.566 Å, c = 5.361 Å, β = 121.10 °
Li ×2 at 0.5000 0.2536 0.0000; neighbours 4 O at 1.95–1.98 Å
Li ×2 at 0.5000 0.9967 0.5000; neighbours 6 O at 1.99–2.26 Å
Ti ×2 at 0.5000 0.7657 0.0000; neighbours 6 O at 1.89–2.05 Å
Cu ×2 at 0.5000 0.4961 0.5000; neighbours 6 O at 1.99–2.34 Å
O ×4 at 0.7154 0.7450 0.4297; neighbours 1 Ti at 1.98 Å, 2 Li at 1.99–2.00 Å, 2 Cu at 1.99 Å
O ×4 at 0.7436 0.9977 0.9913; neighbours 2 Ti at 1.89–2.05 Å, 3 Li at 1.95–2.26 Å, 1 Cu at 2.34 Å
Volume 71.1 Å³ per formula unit, formation energy -424 kcal/mol